Crystal structures (calculated, machine-learned potential, ±0.03 eV per atom)

LiMn4O8
Space group Pm (No. 6), 13 atoms in the conventional cell
Cell: a = 4.873 Å, b = 5.713 Å, c = 5.106 Å, β = 109.79 °
Li ×1; neighbours 4 O at 1.91–1.97 Å
Mn ×1; neighbours 6 O at 1.91–2.20 Å
Mn ×2; neighbours 6 O at 1.81–1.99 Å, 1 Mn at 2.69 Å
Mn ×1; neighbours 6 O at 1.89–1.93 Å
O ×2; neighbours 3 Mn at 1.89–1.91 Å
O ×1; neighbours 4 Mn at 1.90–2.17 Å
O ×1; neighbours 4 Mn at 1.91–2.20 Å
O ×1; neighbours 2 Mn at 1.82 Å, 1 Li at 1.95 Å
O ×2; neighbours 3 Mn at 1.93 Å, 1 Li at 1.97 Å
O ×1; neighbours 2 Mn at 1.81 Å, 1 Li at 1.91 Å
Volume 133.7 Å³ per formula unit, formation energy -25.18 eV per formula unit

---

Li9Mn15O32
Space group P-1 (No. 2), 56 atoms in the conventional cell
Cell: a = 8.125 Å, b = 8.209 Å, c = 9.936 Å, α = 65.75 °, β = 66.28 °, γ = 89.99 °
Li ×1; neighbours 6 O at 2.05–2.11 Å
Li ×2; neighbours 4 O at 1.95–2.03 Å
Li ×2; neighbours 4 O at 1.90–1.95 Å
Li ×2; neighbours 4 O at 1.91–1.96 Å
Li ×2; neighbours 4 O at 1.93–1.97 Å
Mn ×2; neighbours 6 O at 1.86–1.96 Å, 1 Mn at 2.81 Å
Mn ×1; neighbours 6 O at 1.92–2.10 Å
Mn ×2; neighbours 6 O at 1.88–1.95 Å
Mn ×2; neighbours 6 O at 1.91–2.14 Å
Mn ×2; neighbours 6 O at 1.84–1.96 Å, 1 Mn at 2.81 Å
Mn ×2; neighbours 6 O at 1.85–1.98 Å
Mn ×1; neighbours 6 O at 1.90–1.92 Å
Mn ×2; neighbours 6 O at 1.87–1.93 Å
Mn ×1; neighbours 6 O at 1.95–2.14 Å
O ×2; neighbours 3 Mn at 1.92–1.96 Å, 1 Li at 1.95 Å
O ×2; neighbours 3 Mn at 1.92–1.97 Å, 1 Li at 1.95 Å
O ×2; neighbours 2 Mn at 1.85–1.87 Å, 2 Li at 1.95–2.05 Å
O ×2; neighbours 2 Mn at 1.84–1.86 Å, 2 Li at 1.90–2.06 Å
O ×2; neighbours 3 Mn at 1.87–2.14 Å, 1 Li at 1.92 Å
O ×2; neighbours 2 Mn at 1.84 Å, 2 Li at 1.91–2.11 Å
O ×2; neighbours 3 Mn at 1.88–2.10 Å, 1 Li at 1.93 Å
O ×2; neighbours 3 Mn at 1.93 Å, 1 Li at 1.97 Å
O ×2; neighbours 3 Mn at 1.92–1.95 Å, 1 Li at 1.94 Å
O ×2; neighbours 3 Mn at 1.93–1.95 Å, 1 Li at 2.03 Å
O ×2; neighbours 3 Mn at 1.91–1.98 Å, 1 Li at 1.98 Å
O ×2; neighbours 3 Mn at 1.88–2.14 Å, 1 Li at 1.95 Å
O ×2; neighbours 3 Mn at 1.92–1.97 Å, 1 Li at 1.96 Å
O ×2; neighbours 3 Mn at 1.87–2.14 Å, 1 Li at 1.96 Å
O ×2; neighbours 3 Mn at 1.90–1.94 Å, 1 Li at 1.94 Å
O ×2; neighbours 3 Mn at 1.91–1.96 Å, 1 Li at 1.93 Å
Volume 542.3 Å³ per formula unit, formation energy -117.02 eV per formula unit

---

Li11Mn6O16
Space group P2_1 (No. 4), 66 atoms in the conventional cell
Cell: a = 7.980 Å, b = 8.040 Å, c = 8.603 Å, β = 90.20 °
Li ×2; neighbours 6 O at 1.99–2.20 Å
Li ×2; neighbours 6 O at 2.05–2.41 Å
Li ×2; neighbours 5 O at 1.91–2.29 Å
Li ×2; neighbours 6 O at 1.89–2.43 Å
Li ×2; neighbours 6 O at 1.91–2.40 Å
Li ×2; neighbours 6 O at 2.00–2.21 Å
Li ×2; neighbours 5 O at 1.90–2.34 Å
Li ×2; neighbours 4 O at 1.83–1.88 Å
Li ×2; neighbours 6 O at 2.01–2.23 Å
Li ×2; neighbours 6 O at 2.02–2.19 Å
Li ×2; neighbours 5 O at 1.94–2.22 Å
Mn ×2; neighbours 6 O at 1.90–2.24 Å
Mn ×2; neighbours 6 O at 1.87–1.97 Å
Mn ×2; neighbours 6 O at 1.86–1.98 Å
Mn ×2; neighbours 6 O at 1.87–1.95 Å
Mn ×2; neighbours 6 O at 1.91–2.15 Å
Mn ×2; neighbours 6 O at 1.90–2.20 Å
O ×2; neighbours 2 Mn at 1.90–1.95 Å, 4 Li at 1.93–2.16 Å
O ×2; neighbours 3 Mn at 1.91–2.24 Å, 3 Li at 2.05–2.11 Å
O ×2; neighbours 2 Mn at 1.89–1.97 Å, 4 Li at 1.99–2.22 Å
O ×2; neighbours 2 Mn at 1.90–1.93 Å, 4 Li at 1.99–2.41 Å
O ×2; neighbours 4 Li at 1.83–2.27 Å, 2 Mn at 1.90–2.12 Å
O ×2; neighbours 4 Li at 1.88–2.17 Å, 2 Mn at 1.93–1.95 Å
O ×2; neighbours 4 Li at 1.87–2.43 Å, 3 Mn at 1.92–2.20 Å
O ×2; neighbours 2 Mn at 1.87–1.97 Å, 4 Li at 1.92–2.21 Å
O ×2; neighbours 5 Li at 1.87–2.33 Å, 2 Mn at 1.87–1.98 Å
O ×2; neighbours 3 Mn at 1.93–1.99 Å, 2 Li at 2.02 Å
O ×2; neighbours 2 Mn at 1.86–2.14 Å, 4 Li at 1.91–2.13 Å
O ×2; neighbours 2 Mn at 1.88–1.97 Å, 4 Li at 1.91–2.31 Å
O ×2; neighbours 2 Mn at 1.87–1.96 Å, 4 Li at 2.03–2.19 Å
O ×2; neighbours 3 Li at 1.90–2.20 Å, 3 Mn at 1.92–2.15 Å
O ×2; neighbours 4 Li at 1.91–2.13 Å, 2 Mn at 1.93–1.95 Å
O ×2; neighbours 4 Li at 1.89–2.06 Å, 2 Mn at 1.91–2.10 Å
Volume 276.0 Å³ per formula unit, formation energy -71.17 eV per formula unit

---

Li3Mn2O5
Space group P-1 (No. 2), 20 atoms in the conventional cell
Cell: a = 4.948 Å, b = 5.811 Å, c = 6.394 Å, α = 103.50 °, β = 97.46 °, γ = 103.86 °
Li ×1; neighbours 6 O at 2.08–2.26 Å
Li ×2; neighbours 6 O at 2.01–2.21 Å
Li ×2; neighbours 6 O at 1.99–2.34 Å
Li ×1; neighbours 6 O at 2.02–2.13 Å
Mn ×2; neighbours 6 O at 1.85–2.00 Å, 2 Mn at 2.79–2.82 Å
Mn ×2; neighbours 6 O at 1.88–2.21 Å, 1 Mn at 2.82 Å
O ×2; neighbours 2 Mn at 1.89 Å, 4 Li at 2.01–2.26 Å
O ×2; neighbours 2 Mn at 1.85–2.10 Å, 4 Li at 1.99–2.09 Å
O ×2; neighbours 2 Mn at 1.88–1.94 Å, 4 Li at 2.05–2.14 Å
O ×2; neighbours 3 Mn at 1.95–2.01 Å, 3 Li at 2.08–2.34 Å
O ×2; neighbours 3 Mn at 1.90–2.21 Å, 3 Li at 2.02–2.21 Å
Volume 85.1 Å³ per formula unit, formation energy -21.77 eV per formula unit